Relaxed crystal structure (calculated, from a machine-learned potential, ±0.05 eV/atom)

MgSc2Ir
Space group Fm-3m (No. 225), 16 atoms in the conventional cell
Cell: a = 6.646 Å
Mg ×4 at 0.5000 0.5000 0.0000
Sc ×8 at 0.2500 0.7500 0.7500
Ir ×4 at 0.0000 0.0000 0.5000
Volume 73.4 Å³ per formula unit, formation energy -0.539 eV/atom
Same arrangement of atoms: TaRu2Ge, Ta2MoFe, Lu2TcPd, FeCoAl2

Relaxed crystal structures (±5 kJ/mol per atom)

BeClO
Space group R-3m (No. 166), 18 atoms in the conventional cell
Cell: a = 2.690 Å, c = 38.438 Å
Be ×6 at 0.3333 0.6667 0.8001
Cl ×6 at 0.6667 0.3333 0.7115
O ×6 at 0.3333 0.6667 0.8671
Volume 40.1 Å³ per formula unit, formation energy -513 kJ/mol

CsBrF
Space group I4/mmm (No. 139), 12 atoms in the conventional cell
Cell: a = 4.210 Å, c = 19.997 Å
Cs ×4 at 0.0000 0.0000 0.6713
Br ×4 at 0.5000 0.5000 0.5584
F ×4 at 0.0000 0.0000 0.8162
Volume 88.6 Å³ per formula unit, formation energy -567 kJ/mol

ErGaO3
Space group Pm-3m (No. 221), 5 atoms in the conventional cell
Cell: a = 3.769 Å
Er ×1 at 0.0000 0.0000 0.0000
Ga ×1 at 0.5000 0.5000 0.5000
O ×3 at 0.5000 0.5000 0.0000
Volume 53.6 Å³ per formula unit, formation energy -1369 kJ/mol

CsNi2F6
Space group Imma (No. 74), 36 atoms in the conventional cell
Cell: a = 7.068 Å, b = 7.329 Å, c = 9.947 Å
Cs ×4 at 0.0000 0.2500 0.6277
Ni ×4 at 0.5000 0.5000 0.5000
Ni ×4 at 0.7500 0.2500 0.2500
F ×16 at 0.6843 0.5496 0.6223
F ×4 at 0.5000 0.2500 0.5667
F ×4 at 0.0000 0.7500 0.6700
Volume 128.8 Å³ per formula unit, formation energy -2009 kJ/mol

DyNi12B6
Space group Cmc2_1 (No. 36), 76 atoms in the conventional cell
Cell: a = 9.501 Å, b = 7.335 Å, c = 10.923 Å
Dy ×4 at 0.5000 0.8335 0.4968
Ni ×4 at 0.5000 0.5645 0.9190
Ni ×4 at 0.5000 0.7816 0.0986
Ni ×8 at 0.3695 0.6747 0.7339
Ni ×8 at 0.1315 0.5127 0.7543
Ni ×8 at 0.6944 0.4636 0.5682
Ni ×8 at 0.3169 0.8143 0.9373
Ni ×8 at 0.6311 0.3424 0.7767
B ×4 at 0.5000 0.8363 0.8397
B ×4 at 0.5000 0.4882 0.6542
B ×8 at 0.2830 0.5441 0.8848
B ×8 at 0.2072 0.6945 0.6221
Volume 190.3 Å³ per formula unit, formation energy -675 kJ/mol

Na4MgNi4O10
Space group P1 (No. 1), 19 atoms in the conventional cell
Cell: a = 5.007 Å, b = 6.251 Å, c = 6.733 Å, α = 105.65 °, β = 98.38 °, γ = 106.78 °
Na ×1 at 0.2060 0.4041 0.4052
Na ×1 at 0.5561 0.6643 0.1703
Na ×1 at 0.8489 0.1335 0.6250
Na ×1 at 0.9580 0.4821 0.9975
Mg ×1 at 0.2120 0.9012 0.4079
Ni ×1 at 0.3972 0.8031 0.7998
Ni ×1 at 0.9985 0.9879 0.0031
Ni ×1 at 0.7973 0.6142 0.5956
Ni ×1 at 0.6074 0.1914 0.2012
O ×1 at 0.0922 0.9151 0.7208
O ×1 at 0.0937 0.5209 0.7048
O ×1 at 0.2727 0.8706 0.1062
O ×1 at 0.2949 0.2749 0.0894
O ×1 at 0.5188 0.7655 0.5201
O ×1 at 0.6982 0.6834 0.8661
O ×1 at 0.5547 0.2804 0.4769
O ×1 at 0.6962 0.1004 0.9297
O ×1 at 0.8940 0.5725 0.3344
O ×1 at 0.8967 0.0395 0.2635
Volume 188.5 Å³ per formula unit, formation energy -2586 kJ/mol

TlAlSiO4
Space group P-1 (No. 2), 28 atoms in the conventional cell
Cell: a = 5.049 Å, b = 5.795 Å, c = 15.207 Å, α = 90.82 °, β = 93.18 °, γ = 92.62 °
Al ×2 at 0.7569 0.0466 0.5332
Al ×2 at 0.7535 0.4669 0.0327
Tl ×2 at 0.7409 0.1786 0.1650
Tl ×2 at 0.1184 0.6905 0.3309
Si ×2 at 0.2417 0.7361 0.1263
Si ×2 at 0.2294 0.8012 0.6323
O ×2 at 0.0023 0.1664 0.4503
O ×2 at 0.8034 0.0109 0.2906
O ×2 at 0.1524 0.5651 0.2017
O ×2 at 0.2515 0.5474 0.6658
O ×2 at 0.6917 0.0033 0.8496
O ×2 at 0.0122 0.6859 0.0411
O ×2 at 0.5315 0.3866 0.9348
O ×2 at 0.5371 0.1101 0.4355
Volume 110.9 Å³ per formula unit, formation energy -1596 kJ/mol

Ba2La2Mn4O11
Space group Cmmm (No. 65), 38 atoms in the conventional cell
Cell: a = 8.149 Å, b = 15.442 Å, c = 3.846 Å
Ba ×4 at 0.7500 0.2500 0.0000
La ×4 at 0.7324 0.0000 0.0000
Mn ×4 at 0.5000 0.3800 0.5000
Mn ×4 at 0.5000 0.1254 0.5000
O ×4 at 0.5000 0.1178 0.0000
O ×8 at 0.7695 0.1064 0.5000
O ×4 at 0.5000 0.4047 0.0000
O ×2 at 0.0000 0.5000 0.5000
O ×4 at 0.5000 0.2469 0.5000
Volume 242.0 Å³ per formula unit, formation energy -5201 kJ/mol